TbTiGe polymorphs (calculated, from a machine-learned potential, ±0.5 kcal/mol)

1) I4/mmm, 62.6 Å³ per formula unit, relative energy 1.6 kcal/mol; a = 4.036 Å, c = 15.380 Å
   Tb (0.500, 0.500, 0.175): 5 Ge at 2.97–3.13 Å, 4 Ti at 3.36 Å, 8 Tb at 3.67–4.04 Å
   Ti (0.000, 0.500, 0.000): 4 Ge at 2.75 Å, 4 Ti at 2.85 Å, 4 Tb at 3.36 Å
   Ge (0.000, 0.000, 0.122): 4 Ti at 2.75 Å, 5 Tb at 2.97–3.13 Å

2) P4/nmm, 62.6 Å³ per formula unit, relative energy 0.0 kcal/mol; a = 4.041 Å, c = 7.665 Å; origin choice 2
   Tb (0.750, 0.750, 0.346): 5 Ge at 2.97–3.16 Å, 4 Ti at 3.34 Å, 8 Tb at 3.70–4.04 Å
   Ti (0.250, 0.750, 0.000): 4 Ge at 2.74 Å, 4 Ti at 2.86 Å, 4 Tb at 3.34 Å
   Ge (0.250, 0.250, 0.241): 4 Ti at 2.74 Å, 5 Tb at 2.97–3.16 Å

---

TbVO3 polymorphs (±3 kJ/mol)

1) Pnma, 56.1 Å³ per formula unit, energy above the lowest 0.0 kJ/mol; a = 5.647 Å, b = 7.542 Å, c = 5.273 Å
   Tb (0.069, 0.250, 0.518): 9 O at 2.25–3.17 Å
   V (0.000, 0.500, 0.000): 6 O at 1.98–2.06 Å
   O (0.807, 0.446, 0.695): 2 V at 1.98–2.06 Å, 3 Tb at 2.29–2.65 Å
   O (0.039, 0.750, 0.893): 2 V at 1.98 Å, 3 Tb at 2.25–3.17 Å

2) Pm-3m, 55.4 Å³ per formula unit, energy above the lowest 123.4 kJ/mol; a = 3.811 Å
   Tb (0.500, 0.500, 0.500): 12 O at 2.69 Å
   V (0.000, 0.000, 0.000): 6 O at 1.91 Å
   O (0.000, 0.000, 0.500): 2 V at 1.91 Å, 4 Tb at 2.69 Å

---

TbY3 polymorphs (±7 meV/atom)

1) Pm-3m, 128.6 Å³ per formula unit, relative energy 2 meV/atom
   Tb: 12 Y at 3.57 Å
   Y: 8 Y at 3.57 Å, 4 Tb at 3.57 Å
2) I4/mmm, 128.5 Å³ per formula unit, relative energy 0 meV/atom
   Tb: 12 Y at 3.57 Å
   Y: 8 Y at 3.57 Å, 4 Tb at 3.57 Å
   Y: 8 Y at 3.57 Å, 4 Tb at 3.57 Å

---

Tc2FeGe polymorphs (±3 kJ/mol)

a) Fm-3m, 53.5 Å³ per formula unit, relative energy 0.0 kJ/mol; a = 5.983 Å
   Fe (0.000, 0.000, 0.500): 8 Tc at 2.59 Å, 6 Ge at 2.99 Å
   Tc (0.750, 0.750, 0.250): 4 Fe at 2.59 Å, 4 Ge at 2.59 Å, 6 Tc at 2.99 Å
   Ge (0.500, 0.000, 0.500): 8 Tc at 2.59 Å, 6 Fe at 2.99 Å
b) P4/mmm, 53.7 Å³ per formula unit, relative energy 32.5 kJ/mol; a = 3.005 Å, c = 5.946 Å
   Fe (0.500, 0.500, 0.000): 8 Tc at 2.60 Å, 2 Ge at 2.97 Å, 4 Fe at 3.00 Å
   Tc (0.000, 0.000, 0.749): 4 Ge at 2.59 Å, 4 Fe at 2.60 Å, 6 Tc at 2.96–3.00 Å
   Ge (0.500, 0.500, 0.500): 8 Tc at 2.59 Å, 2 Fe at 2.97 Å

---

Tc3Ge polymorphs (±7 meV/atom)

1) P2_1/m, 56.8 Å³ per formula unit, energy above the lowest 0 meV/atom; a = 5.178 Å, b = 4.443 Å, c = 5.517 Å, β = 116.5 °
   Tc (0.340, 0.750, 0.169): 8 Tc at 2.45–2.85 Å, 4 Ge at 2.66–2.85 Å
   Tc (0.812, 0.750, 0.166): 10 Tc at 2.45–3.67 Å, 4 Ge at 2.69–2.83 Å
   Tc (0.847, 0.750, 0.672): 4 Ge at 2.58–2.73 Å, 8 Tc at 2.72–2.85 Å
   Ge (0.667, 0.250, 0.352): 12 Tc at 2.58–2.85 Å

2) Fm-3m, 56.6 Å³ per formula unit, energy above the lowest 10 meV/atom; a = 6.094 Å
   Tc (0.250, 0.250, 0.250): 10 Tc at 2.64–3.05 Å, 4 Ge at 2.64 Å
   Tc (0.500, 0.000, 0.000): 8 Tc at 2.64 Å, 6 Ge at 3.05 Å
   Ge (0.000, 0.500, 0.500): 14 Tc at 2.64–3.05 Å

---

Tc3Os polymorphs (±0.6 kcal/mol)

1) P-6m2, 56.5 Å³ per formula unit, relative energy 1.7 kcal/mol; a = 2.734 Å, c = 8.724 Å
   Tc (0.333, 0.667, 0.500): 12 Tc at 2.70–2.73 Å
   Tc (0.000, 0.000, 0.248): 3 Os at 2.68 Å, 9 Tc at 2.70–2.73 Å
   Os (0.333, 0.667, 0.000): 6 Tc at 2.68 Å, 6 Os at 2.73 Å
2) P6_3/mmc, 56.4 Å³ per formula unit, relative energy 0.0 kcal/mol; a = 5.473 Å, c = 4.351 Å
   Tc (0.834, 0.166, 0.750): 8 Tc at 2.69–2.74 Å, 4 Os at 2.69–2.74 Å
   Os (0.667, 0.333, 0.250): 12 Tc at 2.69–2.74 Å